# Relaxed crystal structures (calculated, from a machine-learned potential, ±0.05 eV per atom)

### Mn
Space group P6_3/mmc (No. 194), 2 atoms in the conventional cell
Cell: a = 2.547 Å, c = 4.142 Å
Mn ×2; neighbours 18 Mn at 2.54–3.60 Å
Volume 11.6 Å³ per formula unit, formation energy 0.06 eV per formula unit

### Mo3Mn
Space group Immm (No. 71), 8 atoms in the conventional cell
Cell: a = 3.126 Å, b = 4.366 Å, c = 8.665 Å
Mn ×2; neighbours 12 Mo at 2.69–3.05 Å, 2 Mn at 3.13 Å
Mo ×2; neighbours 10 Mo at 2.65–3.13 Å, 4 Mn at 2.69 Å
Mo ×4; neighbours 10 Mo at 2.65–3.13 Å, 4 Mn at 2.70–3.05 Å
Volume 59.1 Å³ per formula unit, formation energy 0.38 eV per formula unit

### Mn2Mo2NO10
Space group C2/m (No. 12), 30 atoms in the conventional cell
Cell: a = 9.527 Å, b = 5.646 Å, c = 8.399 Å, β = 108.56 °
Mn ×4; neighbours 6 O at 1.83–1.93 Å
Mo ×4; neighbours 4 O at 1.68–1.93 Å
N ×2
O ×4; neighbours 2 Mn at 1.83 Å
O ×8; neighbours 1 Mo at 1.77 Å, 1 Mn at 1.93 Å
O ×4; neighbours 1 Mo at 1.68 Å
O ×4; neighbours 1 Mo at 1.93 Å, 2 Mn at 1.93 Å
Volume 214.2 Å³ per formula unit, formation energy -18.98 eV per formula unit

### Na4MnMo8O47
Space group P1 (No. 1), 60 atoms in the conventional cell
Cell: a = 8.756 Å, b = 9.304 Å, c = 11.636 Å, α = 91.31 °, β = 103.43 °, γ = 99.51 °
Na ×1; neighbours 5 O at 2.27–2.72 Å
Na ×1; neighbours 7 O at 2.34–2.94 Å
Na ×1; neighbours 6 O at 2.19–2.68 Å
Na ×1; neighbours 8 O at 2.25–2.92 Å
Mn ×1; neighbours 4 O at 1.59–1.84 Å
Mo ×1; neighbours 6 O at 1.71–2.29 Å
Mo ×1; neighbours 6 O at 1.71–2.32 Å
Mo ×1; neighbours 6 O at 1.70–2.29 Å
Mo ×1; neighbours 6 O at 1.71–2.22 Å
Mo ×1; neighbours 6 O at 1.70–2.29 Å
Mo ×1; neighbours 6 O at 1.70–2.25 Å
Mo ×1; neighbours 6 O at 1.70–2.51 Å
Mo ×1; neighbours 6 O at 1.68–2.60 Å
O ×1; neighbours 1 O at 1.21 Å, 1 Na at 2.52 Å
O ×1; neighbours 1 O at 1.20 Å, 1 Na at 2.72 Å
O ×1; neighbours 2 Mo at 1.80–2.04 Å
O ×1; neighbours 2 Mo at 1.84–2.02 Å, 1 Na at 2.94 Å
O ×1; neighbours 1 Mo at 1.71 Å, 1 Na at 2.37 Å
O ×1; neighbours 1 Mo at 1.71 Å, 1 Na at 2.25 Å
O ×1; neighbours 1 O at 1.21 Å
O ×1; neighbours 1 O at 1.21 Å, 1 Na at 2.62 Å
O ×1; neighbours 1 Mo at 1.70 Å, 1 Na at 2.19 Å
O ×1; neighbours 1 Mo at 1.71 Å, 1 Na at 2.26 Å
O ×1; neighbours 2 Mo at 1.85–1.98 Å
O ×1; neighbours 2 Mo at 1.91 Å
O ×1; neighbours 3 Mo at 1.91–2.16 Å
O ×1; neighbours 3 Mo at 1.88–2.21 Å
O ×1; neighbours 1 Mo at 1.70 Å, 1 Na at 2.46 Å
O ×1; neighbours 1 Mo at 1.68 Å
O ×1; neighbours 1 O at 1.20 Å, 1 Na at 2.72 Å
O ×1; neighbours 1 O at 1.18 Å
O ×1; neighbours 1 O at 1.21 Å, 2 Na at 2.68–2.92 Å
O ×1; neighbours 1 O at 1.21 Å, 1 Na at 2.78 Å
O ×1; neighbours 2 Mo at 1.79–2.29 Å, 2 Na at 2.52–2.66 Å
O ×1; neighbours 2 Mo at 1.76–2.32 Å, 1 Na at 2.43 Å
O ×1; neighbours 1 O at 1.21 Å
O ×1; neighbours 1 O at 1.21 Å
O ×1; neighbours 1 Mo at 1.81 Å, 1 Mn at 1.82 Å
O ×1; neighbours 1 Mo at 1.83 Å, 1 Mn at 1.84 Å
O ×1; neighbours 1 O at 1.21 Å, 1 Na at 2.73 Å
O ×1; neighbours 1 O at 1.21 Å
O ×1; neighbours 1 Mo at 1.71 Å, 1 Na at 2.27 Å
O ×1; neighbours 1 Mo at 1.71 Å, 1 Na at 2.46 Å
O ×1; neighbours 4 Mo at 1.98–2.51 Å
O ×1; neighbours 4 Mo at 1.93–2.60 Å
O ×1; neighbours 1 Mo at 1.70 Å, 1 Na at 2.61 Å
O ×1; neighbours 1 Mo at 1.70 Å, 1 Na at 2.31 Å
O ×1; neighbours 1 O at 1.20 Å
O ×1; neighbours 1 O at 1.21 Å
O ×1; neighbours 1 Mo at 1.85 Å, 1 Na at 2.34 Å
O ×1; neighbours 1 Mo at 1.74 Å, 2 Na at 2.30–2.44 Å
O ×1; neighbours 1 O at 1.18 Å
O ×1; neighbours 1 O at 1.20 Å, 1 Na at 2.77 Å
O ×1; neighbours 3 Mo at 1.88–2.29 Å
O ×1; neighbours 3 Mo at 1.88–2.25 Å
O ×1; neighbours 2 Mo at 1.87–1.89 Å
O ×1; neighbours 1 O at 1.21 Å
O ×1; neighbours 1 O at 1.21 Å
O ×1; neighbours 1 Mn at 1.63 Å, 1 Na at 2.29 Å
O ×1; neighbours 1 Mn at 1.59 Å
Volume 907.5 Å³ per formula unit, formation energy -78.65 eV per formula unit

---

# Relaxed crystal structure (±3 kJ/mol per atom)

MnMoO4
Space group C2/m (No. 12), 48 atoms in the conventional cell
Cell: a = 10.493 Å, b = 9.501 Å, c = 7.144 Å, β = 106.09 °
Mn ×4 at 0.0000 0.1813 0.0000; neighbours 6 O at 2.10–2.24 Å
Mn ×4 at 0.2956 0.5000 0.6398; neighbours 6 O at 2.10–2.22 Å
Mo ×4 at 0.0000 0.2509 0.5000; neighbours 4 O at 1.74–1.80 Å
Mo ×4 at 0.7704 0.5000 0.9053; neighbours 4 O at 1.74–1.84 Å
O ×8 at 0.8643 0.3479 0.9701; neighbours 1 Mo at 1.74 Å, 1 Mn at 2.10 Å
O ×8 at 0.9576 0.1529 0.6902; neighbours 1 Mo at 1.80 Å, 2 Mn at 2.15–2.19 Å
O ×4 at 0.3581 0.5000 0.9635; neighbours 1 Mo at 1.84 Å, 3 Mn at 2.22–2.24 Å
O ×4 at 0.7012 0.5000 0.6521; neighbours 1 Mo at 1.75 Å, 1 Mn at 2.10 Å
O ×8 at 0.1373 0.6454 0.6084; neighbours 1 Mo at 1.74 Å, 1 Mn at 2.12 Å
Volume 85.5 Å³ per formula unit, formation energy -1212 kJ/mol